# Crystal structures (calculated, machine-learned potential, ±1.2 kcal/mol per atom)

LiSi6O12
Space group P1 (No. 1), 19 atoms in the conventional cell
Cell: a = 5.010 Å, b = 7.238 Å, c = 7.330 Å, α = 99.85 °, β = 106.84 °, γ = 109.81 °
Li ×1 at 0.7744 0.1972 0.9882; neighbours 4 O at 1.91–2.09 Å
Si ×1 at 0.7869 0.3692 0.6676; neighbours 4 O at 1.60–1.63 Å
Si ×1 at 0.1991 0.1372 0.7811; neighbours 4 O at 1.66–1.77 Å
Si ×1 at 0.2805 0.6296 0.3353; neighbours 4 O at 1.60–1.63 Å
Si ×1 at 0.7967 0.8040 0.1903; neighbours 4 O at 1.60 Å
Si ×1 at 0.6798 0.7445 0.7644; neighbours 4 O at 1.61 Å
Si ×1 at 0.3302 0.2180 0.2303; neighbours 4 O at 1.60–1.64 Å
O ×1 at 0.3687 0.6492 0.5676; neighbours 2 Si at 1.60–1.62 Å
O ×1 at 0.5908 0.7190 0.9565; neighbours 2 Si at 1.60 Å
O ×1 at 0.6326 0.2893 0.4239; neighbours 2 Si at 1.60–1.63 Å
O ×1 at 0.4031 0.1690 0.0314; neighbours 2 Si at 1.61–1.75 Å, 1 Li at 1.93 Å
O ×1 at 0.8807 0.6157 0.7354; neighbours 2 Si at 1.62 Å
O ×1 at 0.8585 0.9877 0.8080; neighbours 2 Si at 1.61–1.77 Å, 1 Li at 2.07 Å
O ×1 at 0.9719 0.6607 0.2494; neighbours 2 Si at 1.60 Å
O ×1 at 0.5645 0.7945 0.3053; neighbours 2 Si at 1.61 Å
O ×1 at 0.0842 0.3232 0.7469; neighbours 2 Si at 1.60–1.66 Å
O ×1 at 0.5530 0.2608 0.7656; neighbours 2 Si at 1.60–1.74 Å, 1 Li at 1.91 Å
O ×1 at 0.0453 0.0356 0.2418; neighbours 2 Si at 1.61 Å
O ×1 at 0.1989 0.3957 0.2109; neighbours 2 Si at 1.63 Å, 1 Li at 2.09 Å
Volume 228.4 Å³ per formula unit, formation energy -1286 kcal/mol

Na2BaCa
Space group Cmmm (No. 65), 8 atoms in the conventional cell
Cell: a = 8.895 Å, b = 8.953 Å, c = 4.483 Å
Ba ×2 at 0.0000 0.0000 0.0000; neighbours 8 Na at 3.87 Å, 4 Ca at 4.45–4.48 Å, 2 Ba at 4.48 Å
Na ×4 at 0.7500 0.2500 0.5000; neighbours 4 Ca at 3.87 Å, 4 Ba at 3.87 Å
Ca ×2 at 0.0000 0.5000 0.0000; neighbours 8 Na at 3.87 Å, 4 Ba at 4.45–4.48 Å
Volume 178.5 Å³ per formula unit, formation energy 5 kcal/mol

NaSrBiNbO6
Space group F-43m (No. 216), 40 atoms in the conventional cell
Cell: a = 8.252 Å
Na ×4 at 0.5000 0.5000 0.5000; neighbours 12 O at 2.92 Å
Sr ×4 at 0.5000 0.5000 0.0000; neighbours 12 O at 2.92 Å
Nb ×4 at 0.7500 0.2500 0.2500; neighbours 6 O at 1.97 Å
Bi ×4 at 0.2500 0.7500 0.7500; neighbours 6 O at 2.16 Å
O ×24 at 0.0119 0.7500 0.2500; neighbours 1 Nb at 1.97 Å, 1 Bi at 2.16 Å, 2 Sr at 2.92 Å, 2 Na at 2.92 Å
Volume 140.5 Å³ per formula unit, formation energy -509 kcal/mol

# Crystal structures (±0.05 eV per atom)

### NaCaNbP2SO12
Space group Cc (No. 9), 72 atoms in the conventional cell
Cell: a = 15.121 Å, b = 9.009 Å, c = 8.932 Å, β = 121.92 °
Na ×4 at 0.1865 0.0961 0.5391; neighbours 6 O at 2.28–2.66 Å
Ca ×4 at 0.1129 0.2610 0.0881; neighbours 6 O at 2.20–2.34 Å
Nb ×4 at 0.4031 0.2512 0.9417; neighbours 6 O at 1.93–2.08 Å
P ×4 at 0.4875 0.4732 0.7505; neighbours 4 O at 1.48–1.58 Å
P ×4 at 0.3742 0.9097 0.7645; neighbours 4 O at 1.47–1.61 Å
S ×4 at 0.1503 0.3579 0.7329; neighbours 4 O at 1.42–1.52 Å
O ×4 at 0.1285 0.3723 0.8691; neighbours 1 S at 1.42 Å, 1 Ca at 2.32 Å
O ×4 at 0.0458 0.0704 0.9073; neighbours 1 P at 1.48 Å, 1 Ca at 2.20 Å, 1 Na at 2.35 Å
O ×4 at 0.9483 0.3377 0.9331; neighbours 1 P at 1.47 Å, 1 Ca at 2.22 Å
O ×4 at 0.3983 0.1282 0.1137; neighbours 1 P at 1.61 Å, 1 Nb at 1.93 Å
O ×4 at 0.4210 0.4290 0.0797; neighbours 1 P at 1.58 Å, 1 Nb at 1.95 Å
O ×4 at 0.5644 0.2275 0.0773; neighbours 1 S at 1.52 Å, 1 Nb at 2.08 Å, 1 Na at 2.59 Å
O ×4 at 0.2605 0.1203 0.1848; neighbours 1 P at 1.50 Å, 1 Na at 2.28 Å, 1 Ca at 2.30 Å
O ×4 at 0.0609 0.1317 0.2400; neighbours 1 P at 1.50 Å, 1 Ca at 2.22 Å, 1 Na at 2.34 Å
O ×4 at 0.1704 0.5048 0.1758; neighbours 1 S at 1.43 Å, 1 Ca at 2.34 Å
O ×4 at 0.2430 0.2558 0.7922; neighbours 1 S at 1.52 Å, 1 Nb at 2.06 Å, 1 Na at 2.42 Å
O ×4 at 0.4067 0.3774 0.7699; neighbours 1 P at 1.58 Å, 1 Nb at 1.93 Å
O ×4 at 0.3878 0.0847 0.7903; neighbours 1 P at 1.59 Å, 1 Nb at 1.95 Å, 1 Na at 2.66 Å
Volume 258.2 Å³ per formula unit, formation energy -44.92 eV per formula unit

---

### ErS2
Space group P4/nmm (No. 129), 6 atoms in the conventional cell, origin choice 2
Cell: a = 3.814 Å, c = 7.786 Å
Er ×2 at 0.2500 0.2500 0.7267; neighbours 9 S at 2.79–2.86 Å
S ×2 at 0.2500 0.2500 0.3678; neighbours 5 Er at 2.79 Å
S ×2 at 0.2500 0.7500 0.0000; neighbours 4 Er at 2.86 Å
Volume 56.6 Å³ per formula unit, formation energy -5.82 eV per formula unit

---

### FeHC2O3
Space group P2_1/c (No. 14), 28 atoms in the conventional cell
Cell: a = 3.321 Å, b = 9.967 Å, c = 8.463 Å, β = 99.90 °
Fe ×4 at 0.2914 0.1135 0.5833; neighbours 6 O at 2.07–2.28 Å
H ×4 at 0.6603 0.1437 0.3336; neighbours 1 O at 0.97 Å
C ×4 at 0.0677 0.9477 0.1064; neighbours 1 O at 1.26 Å, 2 C at 1.46 Å
C ×4 at 0.1476 0.4163 0.5550; neighbours 1 O at 1.25 Å, 2 C at 1.46 Å
O ×4 at 0.8531 0.3841 0.2639; neighbours 1 C at 1.26 Å, 2 Fe at 2.20–2.28 Å
O ×4 at 0.6690 0.6823 0.3759; neighbours 1 C at 1.25 Å, 1 Fe at 2.07 Å
O ×4 at 0.7283 0.4046 0.9339; neighbours 1 H at 0.97 Å, 3 Fe at 2.08 Å
Volume 69.0 Å³ per formula unit, formation energy -6.65 eV per formula unit